# Polymorphs of ZnNiO2 (calculated, ±3 kJ/mol)

A) R-3m, 37.3 Å³ per formula unit, energy above the lowest 0.0 kJ/mol; a = 2.979 Å, c = 14.553 Å
   Zn (0.667, 0.333, 0.833): 6 O at 2.12 Å
   Ni (0.000, 0.000, 0.000): 6 O at 2.09 Å
   O (0.333, 0.667, 0.918): 3 Ni at 2.09 Å, 3 Zn at 2.12 Å
B) P-1, 45.5 Å³ per formula unit, energy above the lowest 70.5 kJ/mol; a = 2.903 Å, b = 7.991 Å, c = 8.108 Å, α = 87.7 °, β = 79.7 °, γ = 79.6 °
   Zn (0.584, 0.091, 0.747): 5 O at 1.99–2.17 Å
   Zn (0.185, 0.738, 0.896): 4 O at 1.88–2.05 Å
   Ni (0.174, 0.231, 0.419): 5 O at 1.93–2.18 Å
   Ni (0.405, 0.416, 0.771): 5 O at 1.96–2.10 Å
   O (0.423, 0.727, 0.428): 3 Ni at 1.93–1.96 Å, 1 Zn at 1.99 Å
   O (0.188, 0.400, 0.223): 3 Ni at 2.04 Å, 2 Zn at 2.05 Å
   O (0.817, 0.086, 0.276): 3 Zn at 1.94–2.02 Å, 2 Ni at 2.17 Å
   O (0.939, 0.250, 0.869): 3 Zn at 1.88–2.17 Å, 2 Ni at 2.10 Å
C) P-1, 47.4 Å³ per formula unit, energy above the lowest 56.2 kJ/mol; a = 2.883 Å, b = 8.210 Å, c = 8.401 Å, α = 104.1 °, β = 90.1 °, γ = 100.0 °
   Zn (0.138, 0.779, 0.559): 4 O at 1.92–2.02 Å
   Zn (0.170, 0.837, 0.191): 4 O at 1.91–1.99 Å
   Ni (0.492, 0.483, 0.703): 4 O at 1.87–1.92 Å
   Ni (0.185, 0.871, 0.868): 6 O at 2.01–2.19 Å
   O (0.933, 0.367, 0.278): 3 Ni at 1.87–2.01 Å, 1 Zn at 2.02 Å
   O (0.317, 0.136, 0.960): 2 Zn at 1.97 Å, 3 Ni at 2.05–2.09 Å
   O (0.912, 0.321, 0.674): 2 Zn at 1.91 Å, 2 Ni at 1.92 Å
   O (0.708, 0.918, 0.688): 3 Zn at 1.98 Å, 2 Ni at 2.19 Å

---

# Polymorphs of NiCu2Zn (±7 meV/atom)

a) R3m, 47.4 Å³ per formula unit, energy above the lowest 90 meV/atom
   Zn: 3 Ni at 2.51 Å, 6 Zn at 2.58 Å, 3 Cu at 2.60 Å
   Cu: 9 Cu at 2.54–2.58 Å, 3 Zn at 2.60 Å
   Cu: 3 Ni at 2.51 Å, 9 Cu at 2.54–2.58 Å
   Ni: 3 Cu at 2.51 Å, 3 Zn at 2.51 Å, 6 Ni at 2.58 Å

b) P4/mmm, 47.0 Å³ per formula unit, energy above the lowest 0 meV/atom
   Zn: 4 Ni at 2.52 Å, 8 Cu at 2.57 Å
   Cu: 4 Cu at 2.52 Å, 4 Ni at 2.57 Å, 4 Zn at 2.57 Å
   Ni: 4 Zn at 2.52 Å, 8 Cu at 2.57 Å

---

# Polymorphs of Mg6NiZn (±1.2 kcal/mol)

A) Amm2, 151.0 Å³ per formula unit, relative energy 0.0 kcal/mol
   Mg: 2 Zn at 2.82–3.18 Å, 8 Mg at 2.86–3.25 Å, 2 Ni at 2.88 Å
   Mg: 10 Mg at 2.95–3.03 Å, 2 Zn at 3.06 Å
   Mg: 2 Ni at 2.89–3.12 Å, 2 Zn at 2.91 Å, 8 Mg at 2.95–3.17 Å
   Mg: 10 Mg at 2.97–3.03 Å, 2 Ni at 3.06 Å
   Zn: 10 Mg at 2.82–3.18 Å, 2 Ni at 2.93 Å
   Ni: 10 Mg at 2.88–3.12 Å, 2 Zn at 2.93 Å
B) Amm2, 151.0 Å³ per formula unit, relative energy 0.8 kcal/mol
   Mg: 8 Mg at 2.96–3.08 Å, 2 Ni at 2.97–3.05 Å, 2 Zn at 3.00–3.03 Å
   Mg: 8 Mg at 2.87–3.17 Å, 2 Ni at 2.92 Å, 2 Zn at 2.96 Å
   Mg: 2 Zn at 2.92 Å, 10 Mg at 2.95–3.07 Å
   Mg: 10 Mg at 2.87–3.15 Å, 2 Ni at 2.88 Å
   Zn: 10 Mg at 2.92–3.03 Å, 2 Ni at 3.07 Å
   Ni: 10 Mg at 2.88–3.05 Å, 2 Zn at 3.07 Å

---

# Crystal structure (±0.05 eV/atom)

ZnNi2N2
Space group P-4m2 (No. 115), 5 atoms in the conventional cell
Cell: a = 3.500 Å, c = 4.950 Å
Zn ×1 at 0.0000 0.0000 0.5000
Ni ×2 at 0.5000 0.5000 0.2374
N ×2 at 0.5000 0.0000 0.7435
Volume 60.6 Å³ per formula unit, formation energy 0.507 eV/atom
Same arrangement of atoms: ZnCr2N2